Crystal structures (computed, ±5 kJ/mol per atom)

### MgSi2
Space group Cm (No. 8), 24 atoms in the conventional cell
Cell: a = 10.076 Å, b = 3.479 Å, c = 11.943 Å, β = 102.46 °
Mg ×2; neighbours 7 Si at 2.70–2.97 Å, 6 Mg at 3.09–3.48 Å
Mg ×2; neighbours 8 Si at 2.78–2.92 Å, 4 Mg at 3.09–3.48 Å
Mg ×2; neighbours 9 Si at 2.80–3.03 Å, 4 Mg at 3.29–3.48 Å
Mg ×2; neighbours 7 Si at 2.74–3.08 Å, 6 Mg at 3.19–3.48 Å
Si ×2; neighbours 4 Si at 2.52–2.60 Å, 4 Mg at 2.76–2.85 Å
Si ×2; neighbours 4 Si at 2.52–2.54 Å, 4 Mg at 2.83–2.90 Å
Si ×2; neighbours 4 Si at 2.52–2.59 Å, 5 Mg at 2.70–2.99 Å
Si ×2; neighbours 5 Si at 2.37–2.52 Å, 3 Mg at 2.80–2.97 Å
Si ×2; neighbours 4 Si at 2.54–2.59 Å, 5 Mg at 2.85–3.08 Å
Si ×2; neighbours 2 Si at 2.34–2.37 Å, 4 Mg at 2.78–2.89 Å
Si ×2; neighbours 5 Si at 2.34–2.60 Å, 1 Mg at 2.92 Å
Si ×2; neighbours 4 Si at 2.52 Å, 5 Mg at 2.96–3.03 Å
Volume 51.1 Å³ per formula unit, formation energy 61 kJ/mol

### TlErP2Se6
Space group P2_1 (No. 4), 20 atoms in the conventional cell
Cell: a = 6.695 Å, b = 7.464 Å, c = 10.145 Å, β = 91.36 °
Er ×2; neighbours 8 Se at 2.92–3.05 Å
Tl ×2; neighbours 9 Se at 3.21–3.80 Å
P ×2; neighbours 3 Se at 2.16–2.21 Å, 1 P at 2.23 Å
P ×2; neighbours 3 Se at 2.13–2.22 Å, 1 P at 2.23 Å
Se ×2; neighbours 1 P at 2.16 Å, 1 Er at 3.03 Å, 2 Tl at 3.33–3.48 Å
Se ×2; neighbours 1 P at 2.17 Å, 1 Er at 2.98 Å, 2 Tl at 3.25–3.36 Å
Se ×2; neighbours 1 P at 2.20 Å, 2 Er at 2.96–3.02 Å, 1 Tl at 3.80 Å
Se ×2; neighbours 1 P at 2.13 Å, 3 Tl at 3.21–3.61 Å
Se ×2; neighbours 1 P at 2.22 Å, 2 Er at 2.97–3.05 Å, 1 Tl at 3.76 Å
Se ×2; neighbours 1 P at 2.21 Å, 2 Er at 2.92–2.94 Å
Volume 253.4 Å³ per formula unit, formation energy -711 kJ/mol

### LiCoNbO4
Space group P4_322 (No. 95), 28 atoms in the conventional cell
Cell: a = 6.068 Å, c = 8.353 Å
Li ×4; neighbours 6 O at 2.00–2.28 Å
Nb ×4; neighbours 6 O at 1.86–2.15 Å
Co ×4; neighbours 4 O at 1.96 Å
O ×8; neighbours 1 Nb at 1.86 Å, 1 Co at 1.96 Å, 2 Li at 2.00–2.14 Å
O ×8; neighbours 1 Co at 1.97 Å, 2 Nb at 1.98–2.15 Å, 1 Li at 2.28 Å
Volume 76.9 Å³ per formula unit, formation energy -1579 kJ/mol
Same arrangement of atoms: LiMnNbO4, LiMnVO4, LiCoSnO4, LiMnFeO4

### VO2
Space group Pnma (No. 62), 12 atoms in the conventional cell
Cell: a = 5.614 Å, b = 3.609 Å, c = 8.548 Å
V ×4; neighbours 5 O at 1.65–1.95 Å
O ×4; neighbours 3 V at 1.91 Å
O ×4; neighbours 2 V at 1.65–1.95 Å
Volume 43.3 Å³ per formula unit, formation energy -704 kJ/mol

### LiInSi2O6
Space group C2/c (No. 15), 40 atoms in the conventional cell
Cell: a = 9.748 Å, b = 9.043 Å, c = 5.364 Å, β = 110.49 °
Li ×4; neighbours 4 O at 1.99–2.03 Å
In ×4; neighbours 6 O at 2.07–2.23 Å
Si ×8; neighbours 4 O at 1.59–1.64 Å
O ×8; neighbours 2 Si at 1.63 Å
O ×8; neighbours 1 Si at 1.64 Å, 1 Li at 2.03 Å, 2 In at 2.13–2.23 Å
O ×8; neighbours 1 Si at 1.59 Å, 1 Li at 1.99 Å, 1 In at 2.07 Å
Volume 110.7 Å³ per formula unit, formation energy -2690 kJ/mol

### NbC4N3O13
Space group P1 (No. 1), 84 atoms in the conventional cell
Cell: a = 7.545 Å, b = 9.960 Å, c = 19.545 Å, α = 82.27 °, β = 89.56 °, γ = 89.84 °
Nb: neighbours 6 O at 1.70–2.24 Å
C: neighbours 1 to 2 O at 1.13–1.18 Å
N: neighbours 0 to 1 N at 1.10 Å
O: neighbours 0 to 1 O at 1.21–1.49 Å, 0 to 1 Nb at 1.70–2.24 Å, 0 to 1 C at 1.13–1.18 Å
Volume 363.9 Å³ per formula unit, formation energy -1046 kJ/mol

Crystal structure (±0.05 eV per atom)

Mg2Si
Space group P1 (No. 1), 12 atoms in the conventional cell
Cell: a = 5.100 Å, b = 6.033 Å, c = 7.910 Å, α = 85.81 °, β = 76.78 °, γ = 84.80 °
Mg ×1 at 0.9328 0.0391 0.1593; neighbours 5 Si at 2.82–3.09 Å, 7 Mg at 2.98–3.50 Å
Mg ×1 at 0.3861 0.1276 0.7866; neighbours 3 Si at 2.78–2.90 Å, 8 Mg at 2.84–3.35 Å
Mg ×1 at 0.8330 0.3464 0.8344; neighbours 3 Si at 2.76–2.93 Å, 8 Mg at 2.84–3.38 Å
Mg ×1 at 0.7868 0.7711 0.5738; neighbours 2 Si at 2.73–2.87 Å, 9 Mg at 3.06–3.50 Å
Mg ×1 at 0.8612 0.5275 0.2072; neighbours 6 Si at 2.77–3.05 Å, 7 Mg at 2.98–3.48 Å
Mg ×1 at 0.3148 0.4759 0.4789; neighbours 4 Si at 2.75–3.05 Å, 9 Mg at 2.96–3.48 Å
Mg ×1 at 0.3244 0.9976 0.4170; neighbours 3 Si at 2.73–2.88 Å, 7 Mg at 2.96–3.32 Å
Mg ×1 at 0.2613 0.6452 0.8415; neighbours 4 Si at 2.75–3.04 Å, 7 Mg at 2.97–3.28 Å
Si ×1 at 0.8047 0.2438 0.5021; neighbours 8 Mg at 2.77–3.03 Å
Si ×1 at 0.3624 0.7076 0.1615; neighbours 2 Si at 2.44–2.47 Å, 6 Mg at 2.73–2.83 Å
Si ×1 at 0.4028 0.3036 0.1153; neighbours 1 Si at 2.47 Å, 9 Mg at 2.76–3.09 Å
Si ×1 at 0.7301 0.8146 0.9218; neighbours 1 Si at 2.44 Å, 7 Mg at 2.73–2.93 Å
Volume 58.9 Å³ per formula unit, formation energy 0.17 eV per formula unit

Crystal structures (±1.2 kcal/mol per atom)

Mg3Si4
Space group P1 (No. 1), 14 atoms in the conventional cell
Cell: a = 5.426 Å, b = 6.607 Å, c = 7.920 Å, α = 103.11 °, β = 109.12 °, γ = 98.59 °
Mg ×1 at 0.6325 0.9318 0.4067; neighbours 7 Si at 2.81–3.09 Å, 4 Mg at 3.05–3.38 Å
Mg ×1 at 0.0570 0.6729 0.4655; neighbours 5 Si at 2.61–3.03 Å, 5 Mg at 3.05–3.30 Å
Mg ×1 at 0.3402 0.7077 0.8925; neighbours 8 Si at 2.72–3.06 Å, 4 Mg at 3.16–3.51 Å
Mg ×1 at 0.1401 0.1696 0.8866; neighbours 9 Si at 2.71–2.95 Å, 2 Mg at 3.09–3.39 Å
Mg ×1 at 0.4795 0.3940 0.4353; neighbours 6 Si at 2.72–2.98 Å, 4 Mg at 3.18–3.39 Å
Mg ×1 at 0.0297 0.9277 0.1553; neighbours 4 Si at 2.74–3.03 Å, 7 Mg at 3.09–3.51 Å
Si ×1 at 0.8090 0.4565 0.8777; neighbours 5 Si at 2.43–2.63 Å, 2 Mg at 2.80–3.06 Å
Si ×1 at 0.5871 0.0675 0.8084; neighbours 4 Si at 2.40–2.52 Å, 3 Mg at 2.80–2.87 Å
Si ×1 at 0.2058 0.5602 0.1632; neighbours 2 Si at 2.42 Å, 6 Mg at 2.74–2.89 Å
Si ×1 at 0.6263 0.5070 0.1401; neighbours 3 Si at 2.42–2.56 Å, 5 Mg at 2.70–3.09 Å
Si ×1 at 0.7673 0.7639 0.7328; neighbours 2 Si at 2.40–2.55 Å, 7 Mg at 2.79–3.06 Å
Si ×1 at 0.9965 0.3613 0.6107; neighbours 2 Si at 2.37–2.63 Å, 5 Mg at 2.61–2.95 Å
Si ×1 at 0.2224 0.0916 0.5438; neighbours 2 Si at 2.37–2.42 Å, 6 Mg at 2.64–3.00 Å
Si ×1 at 0.6067 0.1347 0.1281; neighbours 2 Si at 2.42 Å, 5 Mg at 2.71–2.98 Å
Volume 126.7 Å³ per formula unit, formation energy 16 kcal/mol

Mg3Si4
Space group P1 (No. 1), 14 atoms in the conventional cell
Cell: a = 6.084 Å, b = 7.007 Å, c = 7.342 Å, α = 110.29 °, β = 111.19 °, γ = 93.72 °
Mg ×1 at 0.2018 0.6084 0.3957; neighbours 4 Si at 2.68–2.89 Å, 5 Mg at 3.01–3.37 Å
Mg ×1 at 0.4647 0.3642 0.0742; neighbours 5 Si at 2.72–3.08 Å, 4 Mg at 3.01–3.46 Å
Mg ×1 at 0.5118 0.0728 0.6834; neighbours 6 Si at 2.67–3.08 Å, 4 Mg at 2.96–3.46 Å
Mg ×1 at 0.1875 0.1502 0.3165; neighbours 5 Si at 2.60–2.96 Å, 4 Mg at 2.96–3.46 Å
Mg ×1 at 0.8298 0.6693 0.0302; neighbours 5 Si at 2.70–3.00 Å, 4 Mg at 3.01–3.37 Å
Mg ×1 at 0.2177 0.7816 0.8566; neighbours 5 Si at 2.67–3.06 Å, 3 Mg at 3.14–3.46 Å
Si ×1 at 0.0360 0.0601 0.6694; neighbours 3 Si at 2.41–2.47 Å, 3 Mg at 2.82–3.08 Å
Si ×1 at 0.7567 0.1681 0.4150; neighbours 4 Si at 2.36–2.48 Å, 2 Mg at 2.96–3.08 Å
Si ×1 at 0.7666 0.7230 0.4303; neighbours 3 Si at 2.35–2.43 Å, 3 Mg at 2.81–3.00 Å
Si ×1 at 0.4293 0.8577 0.2710; neighbours 2 Si at 2.40–2.48 Å, 4 Mg at 2.60–2.74 Å
Si ×1 at 0.9874 0.2803 0.9913; neighbours 2 Si at 2.47–2.49 Å, 5 Mg at 2.72–2.90 Å
Si ×1 at 0.3962 0.4577 0.6934; neighbours 1 Si at 2.41 Å, 6 Mg at 2.62–2.98 Å
Si ×1 at 0.7403 0.5095 0.6118; neighbours 3 Si at 2.35–2.41 Å, 2 Mg at 2.70–2.90 Å
Si ×1 at 0.7275 0.0504 0.0610; neighbours 2 Si at 2.37–2.49 Å, 5 Mg at 2.62–3.06 Å
Volume 133.6 Å³ per formula unit, formation energy 19 kcal/mol

### Mg7Si4
Space group P1 (No. 1), 22 atoms in the conventional cell
Cell: a = 4.320 Å, b = 6.175 Å, c = 16.119 Å, α = 94.02 °, β = 92.30 °, γ = 90.45 °
Mg ×1 at 0.0087 0.0605 0.8224; neighbours 3 Si at 2.72–2.78 Å, 9 Mg at 2.99–3.24 Å
Mg ×1 at 0.5044 0.7237 0.7590; neighbours 4 Si at 2.67–2.80 Å, 8 Mg at 3.02–3.27 Å
Mg ×1 at 0.9920 0.9125 0.6309; neighbours 6 Si at 2.85–3.12 Å, 7 Mg at 3.04–3.29 Å
Mg ×1 at 0.9960 0.4137 0.6908; neighbours 6 Si at 2.80–3.01 Å, 6 Mg at 3.02–3.39 Å
Mg ×1 at 0.0419 0.2610 0.0050; neighbours 4 Si at 2.75–2.90 Å, 8 Mg at 3.04–3.45 Å
Mg ×1 at 0.4806 0.8291 0.4543; neighbours 7 Mg at 2.76–3.27 Å, 2 Si at 2.78–2.87 Å
Mg ×1 at 0.9623 0.2847 0.2128; neighbours 6 Si at 2.82–3.02 Å, 4 Mg at 3.18–3.37 Å
Mg ×1 at 0.4778 0.3423 0.3596; neighbours 2 Si at 2.76–2.83 Å, 8 Mg at 3.10–3.52 Å
Mg ×1 at 0.5212 0.3707 0.8807; neighbours 3 Si at 2.74–2.86 Å, 7 Mg at 2.99–3.38 Å
Mg ×1 at 0.5281 0.8618 0.9449; neighbours 3 Si at 2.66–2.86 Å, 9 Mg at 3.06–3.38 Å
Mg ×1 at 0.0457 0.7708 0.0952; neighbours 6 Si at 2.80–3.05 Å, 4 Mg at 3.31–3.45 Å
Mg ×1 at 0.9596 0.7761 0.3125; neighbours 4 Si at 2.75–2.88 Å, 6 Mg at 3.07–3.52 Å
Mg ×1 at 0.9929 0.1142 0.4615; neighbours 8 Mg at 2.73–3.52 Å, 2 Si at 2.79–2.83 Å
Mg ×1 at 0.9759 0.5552 0.4912; neighbours 2 Si at 2.72–2.77 Å, 9 Mg at 2.73–3.52 Å
Si ×1 at 0.5443 0.0763 0.0939; neighbours 2 Si at 2.42–2.48 Å, 6 Mg at 2.66–2.90 Å
Si ×1 at 0.4925 0.1370 0.7206; neighbours 1 Si at 2.50 Å, 8 Mg at 2.67–2.95 Å
Si ×1 at 0.0183 0.6400 0.8622; neighbours 8 Mg at 2.72–3.01 Å
Si ×1 at 0.4538 0.5940 0.2244; neighbours 2 Si at 2.45 Å, 6 Mg at 2.75–2.95 Å
Si ×1 at 0.5517 0.4733 0.0802; neighbours 2 Si at 2.45–2.48 Å, 5 Mg at 2.75–3.02 Å
Si ×1 at 0.5167 0.2049 0.5699; neighbours 2 Si at 2.44–2.50 Å, 6 Mg at 2.79–3.12 Å
Si ×1 at 0.4846 0.5978 0.5961; neighbours 1 Si at 2.44 Å, 8 Mg at 2.68–2.94 Å
Si ×1 at 0.4545 0.9929 0.2356; neighbours 2 Si at 2.42–2.46 Å, 6 Mg at 2.83–3.05 Å
Volume 214.3 Å³ per formula unit, formation energy 9 kcal/mol

---

### Mg2Si
Space group P-1 (No. 2), 12 atoms in the conventional cell
Cell: a = 5.214 Å, b = 5.460 Å, c = 8.490 Å, α = 82.43 °, β = 80.02 °, γ = 82.87 °
Mg ×2 at 0.7337 0.5344 0.6115; neighbours 3 Si at 2.85–2.88 Å, 10 Mg at 3.05–3.50 Å
Mg ×2 at 0.3069 0.7795 0.9989; neighbours 6 Si at 2.78–3.04 Å, 8 Mg at 3.13–3.50 Å
Mg ×2 at 0.7821 0.6486 0.2172; neighbours 3 Si at 2.70–2.75 Å, 9 Mg at 3.05–3.43 Å
Mg ×2 at 0.1984 0.8923 0.6166; neighbours 4 Si at 2.73–2.88 Å, 8 Mg at 3.05–3.48 Å
Si ×2 at 0.8458 0.7207 0.8910; neighbours 1 Si at 2.40 Å, 8 Mg at 2.71–2.97 Å
Si ×2 at 0.3548 0.9714 0.2913; neighbours 1 Si at 2.40 Å, 8 Mg at 2.70–3.04 Å
Volume 58.7 Å³ per formula unit, formation energy -1 kcal/mol